Relaxed crystal structures (computed, machine-learned potential, ±1.5 kcal/mol per atom)

### Rb2AlH4N2
Space group P1 (No. 1), 36 atoms in the conventional cell
Cell: a = 4.230 Å, b = 13.496 Å, c = 13.521 Å, α = 86.19 °, β = 89.71 °, γ = 89.98 °
Rb ×1 at 0.4685 0.7474 0.0172; neighbours 3 N at 3.01–3.49 Å, 1 H at 3.01 Å, 4 Al at 3.99–4.23 Å
Rb ×1 at 0.4970 0.2406 0.0027; neighbours 1 H at 3.08 Å, 2 N at 3.32–3.66 Å, 4 Al at 3.77–3.99 Å
Rb ×1 at 0.4697 0.5175 0.2463; neighbours 2 H at 2.97–3.11 Å, 3 N at 3.00–3.51 Å, 4 Al at 3.99–4.23 Å
Rb ×1 at 0.4998 0.7406 0.5026; neighbours 1 H at 2.96 Å, 2 N at 3.32–3.66 Å, 4 Al at 3.75–3.98 Å
Rb ×1 at 0.4979 0.5030 0.7413; neighbours 1 H at 2.97 Å, 2 N at 3.31–3.67 Å, 4 Al at 3.76–3.97 Å
Rb ×1 at 0.5272 0.2471 0.5171; neighbours 2 H at 2.97–3.09 Å, 3 N at 3.00–3.49 Å, 4 Al at 4.01–4.24 Å
Rb ×1 at 0.5062 0.0032 0.2422; neighbours 2 H at 2.92–3.09 Å, 2 N at 3.30–3.65 Å, 4 Al at 3.75–3.98 Å
Rb ×1 at 0.5203 0.0177 0.7454; neighbours 2 H at 2.94–3.01 Å, 3 N at 2.99–3.50 Å, 4 Al at 4.01–4.22 Å
Al ×1 at 0.9812 0.7682 0.2684; neighbours 8 Rb at 3.75–4.06 Å
Al ×1 at 0.0174 0.2683 0.7681; neighbours 8 Rb at 3.76–4.04 Å
Al ×1 at 0.0004 0.2512 0.2510; neighbours 8 Rb at 3.96–4.24 Å
Al ×1 at 0.9967 0.7509 0.7508; neighbours 8 Rb at 3.97–4.23 Å
H ×1 at 0.7290 0.4670 0.5196; neighbours 1 Rb at 3.09 Å
H ×1 at 0.8200 0.4391 0.5604; neighbours 2 Rb at 2.97 Å
H ×1 at 0.8162 0.0503 0.9366; neighbours 2 Rb at 2.94–3.08 Å
H ×1 at 0.1901 0.9445 0.0637; neighbours 2 Rb at 2.92–3.01 Å
H ×1 at 0.7473 0.0015 0.9565; neighbours 1 Rb at 3.01 Å
H ×1 at 0.2829 0.9783 0.0278; neighbours 1 Rb at 3.09 Å
H ×1 at 0.2750 0.5203 0.4681; neighbours 1 Rb at 3.11 Å
H ×1 at 0.1811 0.5601 0.4397; neighbours 2 Rb at 2.96 Å
H ×1 at 0.0986 0.9314 0.4303; neighbours 1 N at 1.05 Å
H ×1 at 0.7058 0.0056 0.5049; neighbours 1 N at 1.04 Å
H ×1 at 0.0152 0.0946 0.3996; neighbours 1 N at 1.04 Å
H ×1 at 0.2910 0.5057 0.0052; neighbours 1 N at 1.04 Å
H ×1 at 0.0107 0.8991 0.5929; neighbours 1 N at 1.04 Å
H ×1 at 0.9011 0.4314 0.9305; neighbours 1 N at 1.05 Å
H ×1 at 0.9834 0.3995 0.0933; neighbours 1 N at 1.04 Å
H ×1 at 0.9847 0.5944 0.8996; neighbours 1 N at 1.04 Å
N ×1 at 0.2481 0.9735 0.4728; neighbours 1 H at 1.05 Å, 2 N at 1.49 Å, 2 Rb at 3.30–3.32 Å
N ×1 at 0.8747 0.0433 0.5430; neighbours 1 H at 1.04 Å, 2 N at 1.48 Å, 2 Rb at 3.11 Å
N ×1 at 0.1167 0.0759 0.4681; neighbours 1 H at 1.04 Å, 2 N at 1.48 Å, 3 Rb at 3.00–3.65 Å
N ×1 at 0.1206 0.5435 0.0431; neighbours 1 H at 1.04 Å, 2 N at 1.48 Å, 2 Rb at 3.12 Å
N ×1 at 0.1143 0.9678 0.5749; neighbours 1 H at 1.04 Å, 2 N at 1.48 Å, 3 Rb at 2.99–3.66 Å
N ×1 at 0.7499 0.4735 0.9730; neighbours 1 H at 1.05 Å, 2 N at 1.49 Å, 2 Rb at 3.31 Å
N ×1 at 0.8801 0.4680 0.0750; neighbours 1 H at 1.04 Å, 2 N at 1.48 Å, 3 Rb at 3.00–3.66 Å
N ×1 at 0.8810 0.5758 0.9681; neighbours 1 H at 1.04 Å, 2 N at 1.48 Å, 3 Rb at 3.01–3.67 Å
Volume 192.5 Å³ per formula unit, formation energy 84 kcal/mol

### Ac3Hg
Space group P6_3/mmc (No. 194), 8 atoms in the conventional cell
Cell: a = 7.523 Å, c = 5.869 Å
Ac ×6 at 0.3505 0.1752 0.7500; neighbours 12 Ac at 3.57–5.15 Å, 4 Hg at 3.59–3.76 Å
Hg ×2 at 0.6667 0.3333 0.2500; neighbours 12 Ac at 3.59–3.76 Å
Volume 143.9 Å³ per formula unit, formation energy -11 kcal/mol

### Mg3FeO4
Space group C2/c (No. 15), 32 atoms in the conventional cell
Cell: a = 19.638 Å, b = 2.973 Å, c = 5.157 Å, β = 95.50 °
Mg ×4 at 0.0000 0.2491 0.2500; neighbours 6 O at 2.10 Å
Mg ×8 at 0.8765 0.2550 0.8722; neighbours 6 O at 2.07–2.11 Å
Fe ×4 at 0.7500 0.7500 0.0000; neighbours 6 O at 2.10–2.19 Å
O ×8 at 0.1840 0.2340 0.3184; neighbours 3 Mg at 2.07–2.11 Å, 3 Fe at 2.10–2.19 Å
O ×8 at 0.0617 0.2508 0.9390; neighbours 6 Mg at 2.09–2.11 Å
Volume 74.9 Å³ per formula unit, formation energy -496 kcal/mol

---

Relaxed crystal structure (±0.07 eV per atom)

### UCo6Ge6
Space group P6/mmm (No. 191), 13 atoms in the conventional cell
Cell: a = 5.096 Å, c = 7.831 Å
U ×1 at 0.0000 0.0000 0.0000
Co ×6 at 0.5000 0.5000 0.7493
Ge ×2 at 0.6667 0.3333 0.0000
Ge ×2 at 0.6667 0.3333 0.5000
Ge ×2 at 0.0000 0.0000 0.6533
Volume 176.1 Å³ per formula unit, formation energy -3.73 eV per formula unit